# Ni4GaGe3 polymorphs (computed, ±5 kJ/mol)

A) Cm, 105.7 Å³ per formula unit, energy above the lowest 1.1 kJ/mol; a = 11.536 Å, b = 3.846 Å, c = 4.869 Å, β = 101.8 °
   Ga (0.073, 0.500, 0.294): 7 Ni at 2.41–2.81 Å, 3 Ge at 2.85–2.99 Å
   Ni (0.499, 0.500, 0.999): 4 Ge at 2.42–2.46 Å, 4 Ni at 2.43–2.63 Å, 2 Ga at 2.45 Å
   Ni (0.294, 0.500, 0.669): 6 Ge at 2.42–2.50 Å, 4 Ni at 2.57–2.65 Å, 1 Ga at 2.81 Å
   Ni (0.209, 0.000, 0.333): 5 Ge at 2.43–2.82 Å, 2 Ga at 2.46 Å, 4 Ni at 2.58–2.72 Å
   Ni (0.498, 0.500, 0.500): 4 Ge at 2.38–2.40 Å, 2 Ga at 2.41 Å, 4 Ni at 2.43–2.72 Å
   Ge (0.430, 0.000, 0.708): 7 Ni at 2.38–2.82 Å, 2 Ga at 2.85–2.99 Å
   Ge (0.313, 0.500, 0.172): 6 Ni at 2.39–2.48 Å, 2 Ge at 2.78 Å, 1 Ga at 2.95 Å
   Ge (0.185, 0.000, 0.825): 6 Ni at 2.40–2.50 Å, 2 Ge at 2.78 Å

B) Pmc2_1, 105.9 Å³ per formula unit, energy above the lowest 0.0 kJ/mol; a = 3.808 Å, b = 11.326 Å, c = 4.911 Å
   Ga (0.000, 0.687, 0.640): 6 Ni at 2.44–2.55 Å, 3 Ge at 2.74–2.99 Å
   Ni (0.000, 0.704, 0.140): 5 Ge at 2.43–2.82 Å, 2 Ga at 2.46 Å, 4 Ni at 2.55–2.68 Å
   Ni (0.500, 0.799, 0.866): 5 Ge at 2.40–2.84 Å, 4 Ni at 2.52–2.64 Å, 2 Ga at 2.55 Å
   Ni (0.000, 0.503, 0.376): 4 Ge at 2.38–2.44 Å, 2 Ga at 2.44 Å, 4 Ni at 2.46–2.68 Å
   Ni (0.500, 0.995, 0.621): 6 Ge at 2.39–2.49 Å, 4 Ni at 2.46–2.64 Å
   Ge (0.500, 0.811, 0.360): 6 Ni at 2.43–2.50 Å, 2 Ga at 2.74 Å
   Ge (0.000, 0.928, 0.888): 7 Ni at 2.39–2.82 Å, 1 Ga at 2.99 Å
   Ge (0.500, 0.571, 0.109): 7 Ni at 2.38–2.84 Å

C) R3, 100.6 Å³ per formula unit, energy above the lowest 48.4 kJ/mol; a = 6.538 Å, c = 8.155 Å
   Ga (0.333, 0.667, 0.011): 7 Ni at 2.46–2.57 Å, 6 Ge at 2.86 Å
   Ni (0.333, 0.667, 0.313): 6 Ge at 2.42–2.58 Å, 1 Ga at 2.46 Å, 6 Ni at 2.81–2.90 Å
   Ni (0.240, 0.982, 0.118): 5 Ge at 2.38–2.59 Å, 2 Ga at 2.47–2.57 Å, 6 Ni at 2.81–2.90 Å
   Ge (0.433, 0.376, 0.219): 7 Ni at 2.38–2.59 Å, 2 Ga at 2.86 Å

* * *

# Ni4N polymorphs (±0.8 kcal/mol)

a) Cmmm, 50.0 Å³ per formula unit, energy above the lowest 0.5 kcal/mol; a = 5.811 Å, b = 6.250 Å, c = 2.751 Å
   Ni (0.273, 0.500, 0.000): 2 N at 1.91 Å
   Ni (0.500, 0.209, 0.500): 1 N at 1.82 Å
   N (0.000, 0.000, 0.500): 6 Ni at 1.82–1.91 Å

b) Pm-3m, 51.1 Å³ per formula unit, energy above the lowest 0.0 kcal/mol; a = 3.712 Å
   Ni (0.000, 0.000, 0.000): 12 Ni at 2.62 Å
   Ni (0.500, 0.500, 0.000): 2 N at 1.86 Å, 12 Ni at 2.62 Å
   N (0.500, 0.500, 0.500): 6 Ni at 1.86 Å

* * *

# Ni4P2O9 polymorphs (±7 meV/atom)

1) Pnma, 170.8 Å³ per formula unit, relative energy 22 meV/atom; a = 8.349 Å, b = 6.261 Å, c = 13.066 Å
   Ni: 5 O at 1.90–2.15 Å
   P: 4 O at 1.48–1.58 Å
   O: 0 to 1 P at 1.48–1.58 Å, 1 to 4 Ni at 1.90–2.15 Å
2) P-1, 161.1 Å³ per formula unit, relative energy 8 meV/atom; a = 5.949 Å, b = 7.511 Å, c = 8.273 Å, α = 99.8 °, β = 110.1 °, γ = 104.6 °
   Ni: 5 to 6 O at 1.98–2.15 Å
   P: 4 O at 1.53–1.55 Å
   O: 0 to 1 P at 1.53–1.55 Å, 2 to 5 Ni at 1.98–2.15 Å
3) P2_1/c, 154.1 Å³ per formula unit, relative energy 0 meV/atom; a = 6.407 Å, b = 10.965 Å, c = 9.133 Å, β = 106.1 °
   Ni: 4 to 6 O at 1.89–2.21 Å
   P: 4 O at 1.52–1.56 Å
   O: 0 to 1 P at 1.52–1.56 Å, 2 to 4 Ni at 1.89–2.21 Å

* * *

# Ni4Te3N2 polymorphs (±6 kJ/mol)

1) Pnma, 144.6 Å³ per formula unit, relative energy 0.0 kJ/mol; a = 6.186 Å, b = 10.504 Å, c = 8.898 Å
   Ni (0.471, 0.250, 0.850): 2 N at 1.90 Å, 2 Te at 2.53 Å
   Ni (0.795, 0.250, 0.414): 2 N at 1.83 Å, 2 Te at 2.47–2.59 Å
   Ni (0.696, 0.460, 0.066): 2 N at 1.91–1.93 Å, 4 Te at 2.59–2.67 Å
   Te (0.885, 0.250, 0.144): 4 Ni at 2.47–2.59 Å
   Te (0.559, 0.560, 0.322): 4 Ni at 2.53–2.67 Å
   N (0.564, 0.617, 0.006): 4 Ni at 1.83–1.93 Å
2) Pnnm, 152.6 Å³ per formula unit, relative energy 54.8 kJ/mol; a = 6.389 Å, b = 13.409 Å, c = 3.564 Å
   Ni (0.182, 0.939, 0.000): 2 N at 1.92 Å, 4 Te at 2.63–2.82 Å
   Ni (0.369, 0.596, 0.000): 2 N at 1.80 Å, 2 Te at 2.56–2.68 Å
   Te (0.000, 0.500, 0.000): 6 Ni at 2.68–2.82 Å
   Te (0.302, 0.295, 0.000): 3 Ni at 2.56–2.63 Å
   N (0.119, 0.079, 0.000): 4 Ni at 1.80–1.93 Å